Ternary fluorides from AsF5 and fluorides of the alkaline earth metals (calculated, machine-learned potential, ±10 kJ/mol)

element,reaction,energy per formula unit of product (kJ/mol),change in volume (%)
Ca,CaF2 + 2 AsF5 = CaAs2F12,-57,0.6
Sr,SrF2 + 2 AsF5 = SrAs2F12,-124,-0.2
Ba,BaF2 + 2 AsF5 = BaAs2F12,-185,-0.7

Ternary fluorides from AuF3 and fluorides of group 12 (±0.08 eV)

element,reaction,reaction energy per formula unit formed (eV),change in volume (%)
Zn,ZnF2 + 2 AuF3 → ZnAu2F8,-0.46,-3.7
Cd,CdF2 + 2 AuF3 → CdAu2F8,-0.75,3.9
Hg,HgF2 + 2 AuF3 → HgAu2F8,-0.72,4.1

Ternary fluorides from BF3 and fluorides of the alkaline earth metals

{"element": "Ca", "reaction": "CaF2 + 2 BF3 = CaB2F8", "energy per formula unit of product (eV)": "-1.41"}
{"element": "Sr", "reaction": "SrF2 + 2 BF3 = SrB2F8", "energy per formula unit of product (eV)": "-1.62"}
{"element": "Ba", "reaction": "BaF2 + 2 BF3 = BaB2F8", "energy per formula unit of product (eV)": "-1.99"}